Relaxed crystal structures (computed, machine-learned potential, ±4 kJ/mol per atom)

Rb2Li14Tb3O14
Space group Immm (No. 71), 66 atoms in the conventional cell
Cell: a = 7.314 Å, b = 7.864 Å, c = 12.753 Å
Rb ×4 at 0.7289 0.0000 0.5000
Li ×16 at 0.7241 0.8429 0.8646
Li ×8 at 0.0000 0.3586 0.7698
Li ×4 at 0.0000 0.6539 0.5000
Tb ×2 at 0.0000 0.0000 0.0000
Tb ×4 at 0.5000 0.5000 0.7719
O ×8 at 0.2110 0.5000 0.7526
O ×4 at 0.2091 0.5000 0.5000
O ×8 at 0.0000 0.2140 0.6288
O ×8 at 0.5000 0.6816 0.6292
Volume 366.8 Å³ per formula unit, formation energy -7685 kJ/mol

Rb3LiTbV2O8
Space group P1 (No. 1), 15 atoms in the conventional cell
Cell: a = 5.638 Å, b = 5.809 Å, c = 8.455 Å, α = 87.36 °, β = 88.45 °, γ = 64.45 °
Rb ×1 at 0.4256 0.2587 0.1870
Rb ×1 at 0.6911 0.7154 0.7676
Rb ×1 at 0.0599 0.9459 0.0089
Li ×1 at 0.0785 0.5263 0.4203
Tb ×1 at 0.9972 0.0300 0.4999
V ×1 at 0.3508 0.3702 0.7150
V ×1 at 0.6258 0.6698 0.2907
O ×1 at 0.2590 0.2897 0.8902
O ×1 at 0.6203 0.7517 0.0938
O ×1 at 0.2278 0.2537 0.5697
O ×1 at 0.7562 0.8280 0.4219
O ×1 at 0.2095 0.7014 0.6977
O ×1 at 0.8890 0.3397 0.3133
O ×1 at 0.6913 0.2347 0.6998
O ×1 at 0.2949 0.7203 0.3492
Volume 249.6 Å³ per formula unit, formation energy -3696 kJ/mol

Rb2LiTc2O8
Space group P1 (No. 1), 13 atoms in the conventional cell
Cell: a = 5.508 Å, b = 6.293 Å, c = 7.539 Å, α = 113.10 °, β = 109.85 °, γ = 92.82 °
Rb ×1 at 0.6309 0.8642 0.2582
Rb ×1 at 0.3711 0.1257 0.7347
Li ×1 at 0.6094 0.3519 0.2903
Tc ×1 at 0.8847 0.6311 0.7544
Tc ×1 at 0.1192 0.3837 0.2557
O ×1 at 0.1877 0.8172 0.9052
O ×1 at 0.3412 0.2502 0.3897
O ×1 at 0.9129 0.3609 0.5859
O ×1 at 0.7440 0.5862 0.9105
O ×1 at 0.2989 0.4252 0.1111
O ×1 at 0.0707 0.6623 0.3979
O ×1 at 0.6871 0.7553 0.6079
O ×1 at 0.8004 0.1944 0.1235
Volume 221.0 Å³ per formula unit, formation energy -2141 kJ/mol

Rb2Li4UO6
Space group P-3m1 (No. 164), 13 atoms in the conventional cell
Cell: a = 6.048 Å, c = 5.632 Å
Rb ×2 at 0.6667 0.3333 0.4378
Li ×3 at 0.5000 0.5000 0.0000
Li ×1 at 0.0000 0.0000 0.5000
U ×1 at 0.0000 0.0000 0.0000
O ×6 at 0.6724 0.8362 0.2040
Volume 178.4 Å³ per formula unit, formation energy -2953 kJ/mol

RbLiZn2O3
Space group P4_2/mnm (No. 136), 28 atoms in the conventional cell
Cell: a = 10.286 Å, c = 3.406 Å
Rb ×4 at 0.3910 0.3910 0.0000
Li ×4 at 0.7984 0.7984 0.5000
Zn ×8 at 0.3277 0.0732 0.0000
O ×8 at 0.3855 0.1553 0.5000
O ×4 at 0.8595 0.8595 0.0000
Volume 90.1 Å³ per formula unit, formation energy -1228 kJ/mol

LiReO3
Space group R3c (No. 161), 30 atoms in the conventional cell
Cell: a = 5.060 Å, c = 13.404 Å
Li ×6 at 0.3333 0.6667 0.4461
Re ×6 at 0.0000 0.0000 0.4978
O ×18 at 0.3291 0.2826 0.4112
Volume 49.5 Å³ per formula unit, formation energy -867 kJ/mol
Same arrangement of atoms: CaSnS3, ZnTiO3, MnSnO3, ZnSnO3

Li2Re2O11
Space group P2_1/c (No. 14), 120 atoms in the conventional cell
Cell: a = 12.000 Å, b = 13.091 Å, c = 13.087 Å, β = 112.54 °
Li ×4 at 0.3645 0.9673 0.6190
Li ×4 at 0.4294 0.1743 0.3463
Li ×4 at 0.9498 0.8473 0.1109
Li ×4 at 0.2591 0.9901 0.9334
Re ×4 at 0.0291 0.0837 0.1454
Re ×4 at 0.3921 0.9212 0.3657
Re ×4 at 0.1973 0.1362 0.7136
Re ×4 at 0.5082 0.8970 0.8754
O ×4 at 0.0632 0.9579 0.1858
O ×4 at 0.0901 0.1625 0.2579
O ×4 at 0.0823 0.1133 0.0426
O ×4 at 0.8736 0.0982 0.0924
O ×4 at 0.3317 0.0407 0.3216
O ×4 at 0.2943 0.8295 0.2896
O ×4 at 0.4193 0.9075 0.5072
O ×4 at 0.5245 0.9134 0.3425
O ×4 at 0.2471 0.0297 0.6656
O ×4 at 0.1745 0.1048 0.8347
O ×4 at 0.3045 0.2320 0.7429
O ×4 at 0.0641 0.1724 0.6122
O ×4 at 0.3995 0.9746 0.8917
O ×4 at 0.6453 0.9588 0.9211
O ×4 at 0.4658 0.8692 0.7351
O ×4 at 0.5213 0.7870 0.9506
O ×4 at 0.4541 0.6912 0.6100
O ×4 at 0.9253 0.2763 0.8699
O ×4 at 0.2668 0.3479 0.9681
O ×4 at 0.2224 0.7999 0.5774
O ×4 at 0.1403 0.7425 0.5807
O ×4 at 0.2230 0.2736 0.9923
Volume 237.4 Å³ per formula unit, formation energy -1928 kJ/mol

Li5ReO6
Space group C2/m (No. 12), 24 atoms in the conventional cell
Cell: a = 5.004 Å, b = 8.652 Å, c = 4.971 Å, β = 109.88 °
Li ×4 at 0.0000 0.3332 0.0000
Li ×2 at 0.0000 0.5000 0.5000
Li ×4 at 0.0000 0.1781 0.5000
Re ×2 at 0.5000 0.5000 0.0000
O ×8 at 0.2692 0.6534 0.7656
O ×4 at 0.2712 0.5000 0.2270
Volume 101.2 Å³ per formula unit, formation energy -2455 kJ/mol